Polymorphs of Co3C10O9 (calculated, from a machine-learned potential, ±7 meV/atom)

1) R-3c, 331.9 Å³ per formula unit, energy above the lowest 0 meV/atom; a = 9.292 Å, c = 53.264 Å
   Co: 4 C at 1.80–1.93 Å, 2 Co at 2.44 Å
   C: 0 to 1 O at 1.14 Å, 1 to 3 Co at 1.80–1.93 Å, 0 to 1 C at 1.42 Å
   O: 1 C at 1.14 Å

2) P3_121, 331.8 Å³ per formula unit, energy above the lowest 0 meV/atom; a = 9.532 Å, c = 25.298 Å
   Co: 4 C at 1.79–1.94 Å, 2 Co at 2.44 Å
   C: 0 to 1 O at 1.14 Å, 1 to 3 Co at 1.79–1.94 Å, 0 to 1 C at 1.42 Å
   O: 1 C at 1.14 Å

---

Polymorphs of Co3CrO8 (±8 kJ/mol)

a) R-3m, 123.5 Å³ per formula unit, relative energy 124.5 kJ/mol
   Cr: 6 O at 1.89 Å
   Co: 6 O at 1.87 Å
   O: 2 to 3 Co at 1.87 Å, 0 to 1 Cr at 1.89 Å

b) P6_3mc, 114.3 Å³ per formula unit, relative energy 0.0 kJ/mol
   Cr: 6 O at 1.75–1.97 Å
   Co: 6 O at 1.85–1.92 Å
   O: 0 to 1 Cr at 1.75–1.97 Å, 2 to 3 Co at 1.85–1.92 Å

c) Cm, 119.5 Å³ per formula unit, relative energy 85.5 kJ/mol
   Cr: 6 O at 1.72–2.14 Å
   Co: 6 O at 1.83–1.96 Å
   O: 2 to 3 Co at 1.83–1.96 Å, 0 to 1 Cr at 1.72–2.14 Å

---

Polymorphs of Co3Ir (±7 meV/atom)

1) P-6m2, 47.6 Å³ per formula unit, energy above the lowest 16 meV/atom; a = 2.597 Å, c = 8.141 Å
   Co (0.000, 0.000, 0.000): 12 Co at 2.46–2.60 Å
   Co (0.667, 0.333, 0.760): 9 Co at 2.46–2.60 Å, 3 Ir at 2.59 Å
   Ir (0.000, 0.000, 0.500): 6 Co at 2.59 Å, 6 Ir at 2.60 Å
2) Pm-3m, 47.0 Å³ per formula unit, energy above the lowest 0 meV/atom; a = 3.610 Å
   Co (0.500, 0.000, 0.000): 4 Ir at 2.55 Å, 8 Co at 2.55 Å
   Ir (0.500, 0.500, 0.500): 12 Co at 2.55 Å

---

Polymorphs of Co3Ni2Te3O16 (±16 kJ/mol)

A) Cm, 263.0 Å³ per formula unit, energy above the lowest 8.8 kJ/mol
   Co: 6 O at 1.87–1.96 Å
   Ni: 6 O at 1.92–2.30 Å
   Te: 6 O at 1.87–2.00 Å
   O: 0 to 2 Te at 1.87–2.00 Å, 0 to 2 Co at 1.87–1.96 Å, 0 to 1 Ni at 1.92–2.30 Å

B) Cm, 266.9 Å³ per formula unit, energy above the lowest 0.0 kJ/mol
   Co: 6 O at 1.86–2.10 Å
   Ni: 6 O at 1.95–2.18 Å
   Te: 6 O at 1.86–1.98 Å
   O: 0 to 2 Te at 1.86–1.98 Å, 0 to 2 Co at 1.86–2.10 Å, 0 to 1 Ni at 1.95–2.18 Å

---

Polymorphs of Co3NiCr8S16 (±4 kcal/mol)

A) R3m, 483.2 Å³ per formula unit, relative energy 0.0 kcal/mol
   Cr: 6 S at 2.39 Å
   Co: 4 S at 2.28 Å
   Ni: 4 S at 2.27 Å
   S: 0 to 1 Co at 2.28 Å, 3 Cr at 2.39 Å, 0 to 1 Ni at 2.27 Å
B) P-4m2, 483.2 Å³ per formula unit, relative energy 0.0 kcal/mol
   Cr: 6 S at 2.39 Å
   Co: 4 S at 2.28 Å
   Ni: 4 S at 2.27 Å
   S: 0 to 1 Ni at 2.27 Å, 3 Cr at 2.39 Å, 0 to 1 Co at 2.28 Å

---

Polymorphs of Co3O2F4 (±1.4 kcal/mol)

1) P2_1/c, 96.0 Å³ per formula unit, relative energy 0.0 kcal/mol; a = 4.551 Å, b = 4.578 Å, c = 10.245 Å, β = 115.9 °
   Co: 2 O at 1.76–1.95 Å, 4 F at 1.99–2.10 Å
   O: 3 Co at 1.76–1.95 Å
   F: 3 Co at 1.99–2.10 Å

2) P-1, 96.7 Å³ per formula unit, relative energy 2.9 kcal/mol; a = 4.599 Å, b = 5.568 Å, c = 7.588 Å, α = 86.9 °, β = 86.8 °, γ = 87.1 °
   Co: 1 to 3 O at 1.75–2.08 Å, 3 to 5 F at 1.97–2.10 Å
   O: 3 Co at 1.75–2.08 Å
   F: 3 Co at 1.97–2.10 Å

3) P1, 96.0 Å³ per formula unit, relative energy 4.5 kcal/mol; a = 4.540 Å, b = 5.531 Å, c = 7.654 Å, α = 92.8 °, β = 90.1 °, γ = 90.5 °
   Co: 2 O at 1.76–2.05 Å, 4 F at 1.97–2.18 Å
   O: 3 Co at 1.76–2.05 Å
   F: 3 Co at 1.97–2.18 Å